# Crystal structures (computed, machine-learned potential, ±1.2 kcal/mol per atom)

Na2CoBAsO7
Space group P2_1/m (No. 11), 24 atoms in the conventional cell
Cell: a = 5.288 Å, b = 6.310 Å, c = 9.064 Å, β = 93.13 °
Na ×4 at 0.7368 0.9944 0.2807; neighbours 6 O at 2.17–2.89 Å
Co ×2 at 0.2893 0.2500 0.1634; neighbours 6 O at 1.81–2.00 Å
B ×2 at 0.2222 0.2500 0.4181; neighbours 3 O at 1.29–1.43 Å
As ×2 at 0.2176 0.7500 0.0668; neighbours 4 O at 1.67–1.69 Å
O ×2 at 0.8286 0.7500 0.4442; neighbours 1 B at 1.29 Å, 2 Na at 2.17 Å
O ×2 at 0.4541 0.2500 0.3517; neighbours 1 B at 1.40 Å, 1 Co at 1.87 Å, 2 Na at 2.31 Å
O ×2 at 0.0433 0.2500 0.2939; neighbours 1 B at 1.43 Å, 1 Co at 1.81 Å, 2 Na at 2.28 Å
O ×4 at 0.3096 0.9541 0.1785; neighbours 1 As at 1.69 Å, 1 Co at 1.87 Å, 1 Na at 2.41 Å
O ×2 at 0.6301 0.2500 0.0895; neighbours 1 As at 1.67 Å, 1 Co at 1.96 Å, 2 Na at 2.41 Å
O ×2 at 0.9000 0.7500 0.0336; neighbours 1 As at 1.69 Å, 1 Co at 2.00 Å, 2 Na at 2.89 Å
Volume 151.0 Å³ per formula unit, formation energy -478 kcal/mol

Sm3TaO7
Space group Cmcm (No. 63), 44 atoms in the conventional cell
Cell: a = 10.742 Å, b = 7.351 Å, c = 7.572 Å
Sm ×8 at 0.2287 0.2920 0.2500; neighbours 7 O at 2.24–2.65 Å
Sm ×4 at 0.0000 0.0000 0.0000; neighbours 8 O at 2.36–2.67 Å
Ta ×4 at 0.0000 0.5000 0.0000; neighbours 6 O at 1.97 Å
O ×8 at 0.3692 0.5226 0.2500; neighbours 4 Sm at 2.24–2.36 Å
O ×16 at 0.1276 0.6908 0.0345; neighbours 1 Ta at 1.98 Å, 3 Sm at 2.37–2.67 Å
O ×4 at 0.0000 0.5733 0.7500; neighbours 2 Ta at 1.97 Å, 2 Sm at 2.65 Å
Volume 149.5 Å³ per formula unit, formation energy -931 kcal/mol

Cu3Ge
Space group P6_3/mmc (No. 194), 8 atoms in the conventional cell
Cell: a = 5.244 Å, c = 4.175 Å
Cu ×6 at 0.3305 0.1653 0.7500; neighbours 8 Cu at 2.57–2.64 Å, 4 Ge at 2.59–2.62 Å
Ge ×2 at 0.6667 0.3333 0.2500; neighbours 12 Cu at 2.59–2.62 Å
Volume 49.7 Å³ per formula unit, formation energy -4 kcal/mol
Same arrangement of atoms: Rb3Nb, NdEu3, Nd3Dy, RuAu3